Crystal structures (computed, ±0.05 eV per atom)

VGe3
Space group Pm-3n (No. 223), 8 atoms in the conventional cell
Cell: a = 5.029 Å
V ×2 at 0.5000 0.5000 0.5000
Ge ×6 at 0.5000 0.7500 0.0000
Volume 63.6 Å³ per formula unit, formation energy 0.98 eV per formula unit
Same arrangement of atoms: Mo3Se

---

V5Ge3
Space group P6_3/mcm (No. 193), 16 atoms in the conventional cell
Cell: a = 7.250 Å, c = 4.936 Å
V ×6 at 0.7579 0.0000 0.7500
V ×4 at 0.3333 0.6667 0.0000
Ge ×6 at 0.3936 0.0000 0.7500
Volume 112.3 Å³ per formula unit, formation energy -2.99 eV per formula unit
Same arrangement of atoms: Pr5Sb3, Dy5Pb3, Mo5Si3, Ho5Sn3

---

V17Ge31
Space group P-4n2 (No. 118), 192 atoms in the conventional cell
Cell: a = 5.870 Å, c = 83.463 Å
V ×4 at 0.5000 0.5000 0.6463
V ×4 at 0.5000 0.5000 0.2930
V ×4 at 0.5000 0.5000 0.1769
V ×4 at 0.0000 0.5000 0.4548
V ×4 at 0.0000 0.0000 0.6166
V ×4 at 0.0000 0.5000 0.2784
V ×4 at 0.0000 0.0000 0.4403
V ×4 at 0.5000 0.0000 0.6022
V ×4 at 0.0000 0.5000 0.8079
V ×4 at 0.0000 0.0000 0.9120
V ×4 at 0.5000 0.0000 0.4847
V ×4 at 0.5000 0.0000 0.8384
V ×4 at 0.5000 0.0000 0.4261
V ×4 at 0.0000 0.5000 0.6313
V ×4 at 0.5000 0.5000 0.2359
V ×2 at 0.5000 0.5000 0.0000
V ×4 at 0.0000 0.0000 0.9696
V ×2 at 0.5000 0.0000 0.2500
Ge ×8 at 0.2858 0.1572 0.6363
Ge ×8 at 0.3378 0.6788 0.2656
Ge ×8 at 0.2922 0.6576 0.2025
Ge ×8 at 0.1572 0.2462 0.8305
Ge ×8 at 0.6596 0.6873 0.4428
Ge ×8 at 0.7668 0.8428 0.3472
Ge ×8 at 0.1642 0.6750 0.0730
Ge ×8 at 0.2397 0.6572 0.4917
Ge ×8 at 0.1663 0.8280 0.5885
Ge ×8 at 0.6977 0.6582 0.3799
Ge ×8 at 0.3422 0.7975 0.0412
Ge ×8 at 0.2197 0.8429 0.5250
Ge ×8 at 0.8079 0.3412 0.7814
Ge ×4 at 0.1689 0.3311 0.2500
Ge ×8 at 0.6832 0.1607 0.1042
Ge ×8 at 0.8430 0.7257 0.1862
Volume 718.9 Å³ per formula unit, formation energy -9.95 eV per formula unit